Relaxed crystal structure (computed, from a machine-learned potential, ±0.03 eV/atom)

### Na6Ti2O7
Space group P2/c (No. 13), 30 atoms in the conventional cell
Cell: a = 8.814 Å, b = 5.263 Å, c = 10.228 Å, β = 117.30 °
Na ×4 at 0.1644 0.2287 0.3799; neighbours 5 O at 2.23–2.99 Å
Na ×4 at 0.9272 0.7750 0.3635; neighbours 6 O at 2.32–2.90 Å
Na ×4 at 0.4342 0.8024 0.3466; neighbours 4 O at 2.25–2.35 Å
Ti ×4 at 0.7122 0.3048 0.3954; neighbours 4 O at 1.78–1.92 Å
O ×4 at 0.2263 0.7895 0.4163; neighbours 1 Ti at 1.81 Å, 5 Na at 2.25–2.99 Å
O ×4 at 0.8882 0.2284 0.3592; neighbours 1 Ti at 1.80 Å, 5 Na at 2.27–2.90 Å
O ×4 at 0.6905 0.6423 0.3871; neighbours 1 Ti at 1.78 Å, 4 Na at 2.23–2.32 Å
O ×2 at 0.5000 0.1674 0.2500; neighbours 2 Ti at 1.92 Å, 2 Na at 2.35 Å
Volume 210.8 Å³ per formula unit, formation energy -2.447 eV/atom

---

Relaxed crystal structure (±0.03 eV per atom)

### Na4Ti3O8
Space group C2 (No. 5), 30 atoms in the conventional cell
Cell: a = 10.468 Å, b = 6.104 Å, c = 6.476 Å, β = 123.24 °
Na ×2 at 0.5000 0.5106 0.0000; neighbours 6 O at 2.26–2.36 Å
Na ×4 at 0.7451 0.2430 0.9912; neighbours 6 O at 2.40–2.48 Å
Na ×2 at 0.5000 0.0004 0.5000; neighbours 6 O at 2.18–2.21 Å
Ti ×4 at 0.2360 0.7650 0.4778; neighbours 6 O at 1.81–2.16 Å
Ti ×2 at 0.0000 0.0243 0.5000; neighbours 6 O at 1.82–2.11 Å
O ×4 at 0.2316 0.9959 0.6952; neighbours 3 Ti at 2.01–2.12 Å, 2 Na at 2.40–2.43 Å
O ×4 at 0.2487 0.4902 0.6987; neighbours 2 Ti at 1.85–2.16 Å, 4 Na at 2.18–2.48 Å
O ×4 at 0.0202 0.2182 0.3063; neighbours 2 Ti at 1.82–2.15 Å, 3 Na at 2.21–2.46 Å
O ×4 at 0.5294 0.2705 0.3084; neighbours 2 Ti at 1.81–2.11 Å, 3 Na at 2.18–2.44 Å
Volume 173.0 Å³ per formula unit, formation energy -41.10 eV per formula unit